Crystal structures of Fe5O4F8 (computed, ±3 kcal/mol)

a) F222, 204.9 Å³ per formula unit, relative energy 25.8 kcal/mol; a = 5.287 Å, b = 9.726 Å, c = 15.939 Å
   Fe (0.250, 0.250, 0.750): 4 O at 1.84 Å, 2 F at 2.21 Å
   Fe (0.750, 0.250, 0.588): 4 F at 1.92–1.96 Å, 2 O at 1.97 Å
   Fe (0.500, 0.500, 0.660): 4 F at 1.89–1.97 Å, 2 O at 1.97 Å
   O (0.487, 0.202, 0.829): 3 Fe at 1.84–1.97 Å
   F (0.000, 0.250, 0.000): 2 Fe at 1.92 Å
   F (0.737, 0.048, 0.585): 2 Fe at 1.89–1.96 Å
   F (0.250, 0.023, 0.750): 3 Fe at 1.97–2.21 Å

b) Cmmm, 188.1 Å³ per formula unit, relative energy 0.0 kcal/mol; a = 6.331 Å, b = 6.806 Å, c = 8.732 Å
   Fe (0.000, 0.000, 0.180): 4 F at 1.89–2.03 Å, 2 O at 1.94 Å
   Fe (0.500, 0.000, 0.000): 4 O at 1.84 Å, 2 F at 2.12 Å
   Fe (0.500, 0.000, 0.673): 4 F at 1.94–1.97 Å, 2 O at 1.94 Å
   O (0.304, 0.000, 0.844): 3 Fe at 1.84–1.94 Å
   F (0.500, 0.311, 0.000): 3 Fe at 2.03–2.12 Å
   F (0.500, 0.290, 0.322): 2 Fe at 1.89–1.97 Å
   F (0.307, 0.000, 0.500): 2 Fe at 1.94 Å

* * *

Crystal structures of Fe5O7 (±8 kJ/mol)

a) Cmcm, 133.1 Å³ per formula unit, relative energy 83.4 kJ/mol
   Fe: 6 O at 1.85–2.13 Å
   Fe: 6 O at 2.09 Å
   Fe: 5 O at 1.77–2.21 Å
   O: 5 Fe at 2.08–2.13 Å
   O: 3 Fe at 1.85–1.92 Å
   O: 5 Fe at 2.05–2.21 Å
   O: 2 Fe at 1.77 Å
b) C2/m, 113.3 Å³ per formula unit, relative energy 0.0 kJ/mol
   Fe: 6 O at 1.99–2.02 Å
   Fe: 7 O at 2.02–2.25 Å
   Fe: 6 O at 1.96–2.09 Å
   O: 4 Fe at 1.96–2.02 Å
   O: 5 Fe at 2.02–2.25 Å
   O: 5 Fe at 2.02–2.24 Å
   O: 4 Fe at 2.01 Å

* * *

Crystal structures of Fe5O7F3 (±7 meV/atom)

a) C2, 153.8 Å³ per formula unit, relative energy 4 meV/atom; a = 6.400 Å, b = 6.523 Å, c = 14.740 Å, β = 90.3 °
   Fe: 4 to 5 O at 1.85–2.01 Å, 1 to 2 F at 2.01–2.12 Å
   O: 3 Fe at 1.85–2.01 Å
   F: 3 Fe at 2.01–2.12 Å
b) Pmn2_1, 153.9 Å³ per formula unit, relative energy 8 meV/atom; a = 14.766 Å, b = 4.565 Å, c = 4.566 Å
   Fe: 4 to 5 O at 1.83–2.00 Å, 1 to 2 F at 2.00–2.11 Å
   O: 3 Fe at 1.83–2.00 Å
   F: 3 Fe at 2.00–2.11 Å
c) P1, 154.3 Å³ per formula unit, relative energy 1 meV/atom; a = 4.575 Å, b = 4.577 Å, c = 14.746 Å, α = 89.8 °, β = 89.8 °, γ = 88.7 °
   Fe: 4 to 5 O at 1.84–2.01 Å, 1 to 2 F at 1.99–2.16 Å
   O: 3 Fe at 1.84–2.01 Å
   F: 3 Fe at 1.99–2.16 Å
d) C2, 154.0 Å³ per formula unit, relative energy 1 meV/atom; a = 6.406 Å, b = 6.513 Å, c = 14.765 Å, β = 90.4 °
   Fe: 4 to 5 O at 1.85–2.01 Å, 1 to 2 F at 2.00–2.13 Å
   O: 3 Fe at 1.85–2.01 Å
   F: 3 Fe at 2.00–2.13 Å
e) Pmn2_1, 154.2 Å³ per formula unit, relative energy 0 meV/atom; a = 14.796 Å, b = 4.564 Å, c = 4.567 Å
   Fe: 4 to 5 O at 1.84–2.00 Å, 1 to 2 F at 2.04–2.12 Å
   O: 3 Fe at 1.84–2.00 Å
   F: 3 Fe at 2.04–2.12 Å
f) P-1, 153.7 Å³ per formula unit, relative energy 7 meV/atom; a = 4.565 Å, b = 4.567 Å, c = 14.746 Å, α = 90.1 °, β = 90.3 °, γ = 91.1 °
   Fe: 4 to 5 O at 1.85–2.00 Å, 1 to 2 F at 1.97–2.13 Å
   O: 3 Fe at 1.85–2.00 Å
   F: 3 Fe at 1.97–2.13 Å